Mixtures of solids and their lowest-energy products at 0 K (computed, from a machine-learned potential)

6 HI + 2 Nd -> 3 H2 + 2 NdI3   −12.32 ± 0.7 eV
BaBr2 + AlBr3: no products of lower energy found
IrS2 + Bi2S3: no products of lower energy found
PrN + EuN: no products of lower energy found
ZrF4 + 4 Rb -> Zr + 4 RbF   −3.23 ± 0.18 eV
Ga2Se3 + 2 Dy -> 2 Ga + Dy2Se3   −7.14 ± 0.3 eV

---

3 TaBr5 + 5 Ce → 3 Ta + 5 CeBr3   -2586 ± 40 kJ/mol
6 EuF2 + 3 IrF4 → Ir + 6 EuF3 + 2 IrF3   -1499 ± 60 kJ/mol

---

ZnTe + 2 Rb -> Zn + Rb2Te   -53 ± 4 kcal/mol
SbBr3 + Ir: no products of lower energy found
LaI3 + GaI3: no products of lower energy found
TlI3 + NbI5: no products of lower energy found
NiO + Ta2O5 -> NiTa2O6   -9 ± 3 kcal/mol
BaS + Sm2S3 -> BaSm2S4   -6 ± 4 kcal/mol
PbF2 + Tl: no products of lower energy found
MnF2 + CrF3: no products of lower energy found

---

3 SbF5 + 4 Hg → SbF3 + 2 Hg2SbF6   -2.37 ± 0.4 eV
NdCl3 + Sc: no products of lower energy found
3 ZrCl4 + 4 Er → 3 Zr + 4 ErCl3   -9.47 ± 0.4 eV
NiI2 + Mn → Ni + MnI2   -1.68 ± 0.08 eV
ZnS + Fe: no products of lower energy found
PBr5 + FeBr3: no products of lower energy found